Crystal structures (calculated, machine-learned potential, ±0.03 eV/atom)

Be2Y2GeO7
Space group P-42_1m (No. 113), 24 atoms in the conventional cell
Cell: a = 7.360 Å, c = 4.768 Å
Y ×4 at 0.3414 0.1586 0.5050
Be ×4 at 0.1351 0.3649 0.9519
Ge ×2 at 0.0000 0.0000 0.0000
O ×2 at 0.0000 0.5000 0.8130
O ×4 at 0.1423 0.3577 0.2824
O ×8 at 0.0811 0.1709 0.7835
Volume 129.2 Å³ per formula unit, formation energy -3.289 eV/atom

LiFeSi2O6
Space group Pbca (No. 61), 80 atoms in the conventional cell
Cell: a = 5.227 Å, b = 18.555 Å, c = 10.828 Å
Li ×8 at 0.5096 0.3754 0.0188
Fe ×8 at 0.5096 0.3747 0.4864
Si ×8 at 0.7340 0.4935 0.8318
Si ×8 at 0.2919 0.2570 0.8320
O ×8 at 0.4490 0.4859 0.7749
O ×8 at 0.7447 0.4287 0.3973
O ×8 at 0.7683 0.4294 0.9311
O ×8 at 0.2694 0.3204 0.3996
O ×8 at 0.7543 0.3217 0.5704
O ×8 at 0.0778 0.2639 0.7249
Volume 131.3 Å³ per formula unit, formation energy -2.677 eV/atom